Relaxed crystal structures (calculated, machine-learned potential, ±0.05 eV/atom)

### CsGe
Space group I4_1/acd (No. 142), 64 atoms in the conventional cell, origin choice 2
Cell: a = 11.331 Å, c = 18.430 Å
Cs ×16 at 0.6436 0.5000 0.2500; neighbours 8 Ge at 3.75–3.91 Å, 10 Cs at 3.85–5.67 Å
Cs ×16 at 0.6186 0.8686 0.1250; neighbours 6 Ge at 3.77–3.90 Å, 9 Cs at 3.80–5.49 Å
Ge ×32 at 0.5590 0.6527 0.4243; neighbours 3 Ge at 2.57 Å, 7 Cs at 3.75–3.91 Å
Volume 74.0 Å³ per formula unit, formation energy -0.274 eV/atom

---

### TcOsSi2
Space group Fm-3m (No. 225), 16 atoms in the conventional cell
Cell: a = 5.875 Å
Si ×8 at 0.7500 0.7500 0.7500; neighbours 4 Tc at 2.54 Å, 4 Os at 2.54 Å
Tc ×4 at 0.0000 0.0000 0.5000; neighbours 8 Si at 2.54 Å, 6 Os at 2.94 Å
Os ×4 at 0.0000 0.0000 0.0000; neighbours 8 Si at 2.54 Å, 6 Tc at 2.94 Å
Volume 50.7 Å³ per formula unit, formation energy -0.355 eV/atom

---

### MgY2S4
Space group Pnma (No. 62), 28 atoms in the conventional cell
Cell: a = 7.833 Å, b = 7.178 Å, c = 11.334 Å
Y ×4 at 0.0499 0.7500 0.8120; neighbours 7 S at 2.69–3.09 Å
Y ×4 at 0.0689 0.2500 0.5229; neighbours 6 S at 2.56–2.84 Å
Mg ×4 at 0.1797 0.2500 0.9050; neighbours 4 S at 2.30–2.44 Å
S ×8 at 0.1313 0.4979 0.3420; neighbours 1 Mg at 2.44 Å, 4 Y at 2.76–3.09 Å
S ×4 at 0.8932 0.2500 0.9497; neighbours 1 Mg at 2.30 Å, 2 Y at 2.56–2.74 Å
S ×4 at 0.2252 0.7500 0.6077; neighbours 1 Mg at 2.42 Å, 3 Y at 2.69–2.74 Å
Volume 159.3 Å³ per formula unit, formation energy -1.967 eV/atom

---

### Mg6AlSb
Space group Amm2 (No. 38), 16 atoms in the conventional cell
Cell: a = 5.133 Å, b = 6.316 Å, c = 10.782 Å
Mg ×4 at 0.5000 0.7490 0.0841; neighbours 2 Al at 3.10–3.15 Å, 2 Sb at 3.12 Å, 8 Mg at 3.14–3.17 Å
Mg ×4 at 0.0000 0.7582 0.9162; neighbours 8 Mg at 3.05–3.26 Å, 2 Al at 3.12 Å, 2 Sb at 3.17 Å
Mg ×2 at 0.0000 0.5000 0.1689; neighbours 10 Mg at 3.07–3.17 Å, 2 Al at 3.11 Å
Mg ×2 at 0.0000 0.5000 0.6657; neighbours 10 Mg at 3.09–3.16 Å, 2 Sb at 3.14 Å
Al ×2 at 0.5000 0.5000 0.3315; neighbours 10 Mg at 3.10–3.15 Å, 2 Sb at 3.16 Å
Sb ×2 at 0.5000 0.5000 0.8336; neighbours 10 Mg at 3.12–3.17 Å, 2 Al at 3.16 Å
Volume 174.8 Å³ per formula unit, formation energy -0.046 eV/atom


Relaxed crystal structures (±5 kJ/mol per atom)

### GdMn2Si2
Space group I4/mmm (No. 139), 10 atoms in the conventional cell
Cell: a = 3.918 Å, c = 10.446 Å
Gd ×2 at 0.0000 0.0000 0.0000
Mn ×4 at 0.0000 0.5000 0.2500
Si ×4 at 0.5000 0.5000 0.1178
Volume 80.2 Å³ per formula unit, formation energy -313 kJ/mol

---

### MnVP2O8
Space group R3 (No. 146), 108 atoms in the conventional cell
Cell: a = 8.519 Å, c = 20.654 Å
Mn ×3 at 0.3333 0.6667 0.6686
Mn ×3 at 0.3333 0.6667 0.8103
Mn ×3 at 0.3333 0.6667 0.1688
V ×3 at 0.3333 0.6667 0.3131
V ×3 at 0.3333 0.6667 0.5231
V ×3 at 0.3333 0.6667 0.0207
P ×9 at 0.9989 0.2966 0.2493
P ×9 at 0.3807 0.3402 0.0828
O ×9 at 0.1460 0.4758 0.9765
O ×9 at 0.8225 0.3052 0.2551
O ×9 at 0.0164 0.2191 0.1874
O ×9 at 0.1577 0.4950 0.2513
O ×9 at 0.4795 0.3397 0.1452
O ×9 at 0.2040 0.1672 0.0718
O ×9 at 0.3537 0.5056 0.0883
O ×9 at 0.2980 0.4668 0.3577
Volume 144.2 Å³ per formula unit, formation energy -2863 kJ/mol

---

### Li2VO2F
Space group Cmcm (No. 63), 24 atoms in the conventional cell
Cell: a = 3.931 Å, b = 12.845 Å, c = 4.004 Å
Li ×4 at 0.5000 0.0776 0.2500
Li ×4 at 0.0000 0.7458 0.7500
V ×4 at 0.0000 0.0807 0.7500
O ×4 at 0.0000 0.5883 0.7500
O ×4 at 0.0000 0.0794 0.2500
F ×4 at 0.5000 0.7424 0.7500
Volume 50.5 Å³ per formula unit, formation energy -1551 kJ/mol

---

### Li32Mn3Cr13O48
Space group P1 (No. 1), 96 atoms in the conventional cell
Cell: a = 4.932 Å, b = 8.524 Å, c = 19.095 Å, α = 81.92 °, β = 85.07 °, γ = 89.64 °
Li: neighbours 6 O at 1.97–2.24 Å
Mn: neighbours 6 O at 1.87–1.94 Å
Cr: neighbours 6 O at 1.81–2.00 Å
O: neighbours 1 to 2 Cr at 1.81–2.00 Å, 4 Li at 1.97–2.24 Å, 0 to 1 Mn at 1.87–1.94 Å
Volume 792.0 Å³ per formula unit, formation energy -20644 kJ/mol

---

### SrBr2
Space group P4/n (No. 85), 30 atoms in the conventional cell, origin choice 2
Cell: a = 11.518 Å, c = 7.090 Å
Sr ×8 at 0.0868 0.6030 0.2511
Sr ×2 at 0.2500 0.2500 0.3556
Br ×2 at 0.2500 0.7500 0.0000
Br ×8 at 0.0390 0.3450 0.1266
Br ×8 at 0.5420 0.6613 0.3980
Br ×2 at 0.2500 0.7500 0.5000
Volume 94.1 Å³ per formula unit, formation energy -710 kJ/mol

---

### La2Tl3Sn3
Space group Pmmm (No. 47), 8 atoms in the conventional cell
Cell: a = 4.739 Å, b = 4.746 Å, c = 9.591 Å
La ×2 at 0.5000 0.0000 0.2543
Tl ×1 at 0.0000 0.0000 0.0000
Tl ×1 at 0.5000 0.5000 0.5000
Tl ×1 at 0.5000 0.5000 0.0000
Sn ×2 at 0.0000 0.5000 0.2521
Sn ×1 at 0.0000 0.0000 0.5000
Volume 215.7 Å³ per formula unit, formation energy -453 kJ/mol